Relaxed crystal structures (computed, machine-learned potential, ±5 kJ/mol per atom)

### Fe3Ni
Space group Cmmm (No. 65), 8 atoms in the conventional cell
Cell: a = 2.907 Å, b = 3.971 Å, c = 7.924 Å
Fe ×4 at 0.0000 0.0000 0.7534; neighbours 4 Ni at 2.44–2.79 Å, 10 Fe at 2.46–2.91 Å
Fe ×2 at 0.0000 0.5000 0.5000; neighbours 14 Fe at 2.46–2.91 Å
Ni ×2 at 0.0000 0.5000 0.0000; neighbours 8 Fe at 2.44–2.79 Å, 6 Ni at 2.46–2.91 Å
Volume 45.7 Å³ per formula unit, formation energy -3 kJ/mol

### FeNi2
Space group Fd-3m (No. 227), 24 atoms in the conventional cell, origin choice 2
Cell: a = 6.530 Å
Fe ×8 at 0.1250 0.6250 0.1250; neighbours 12 Ni at 2.71 Å, 4 Fe at 2.83 Å
Ni ×16 at 0.7500 0.7500 0.0000; neighbours 6 Ni at 2.31 Å, 6 Fe at 2.71 Å
Volume 34.8 Å³ per formula unit, formation energy 26 kJ/mol
Same arrangement of atoms: LaIr2, TmPt2, UMn2, BaAl2